## Crystal structures of MgCoBiO5 (computed, ±7 meV/atom)

A) P2_1/c, 104.1 Å³ per formula unit, relative energy 109 meV/atom
   Mg: 5 O at 1.97–2.15 Å
   Co: 4 O at 1.73–1.92 Å
   Bi: 6 O at 2.08–2.77 Å
   O: 0 to 1 Co at 1.73–1.92 Å, 0 to 2 Bi at 2.08–2.77 Å, 0 to 2 Mg at 1.97–2.15 Å
B) P2_1/c, 104.2 Å³ per formula unit, relative energy 0 meV/atom
   Mg: 6 O at 1.98–2.25 Å
   Co: 5 O at 1.86–2.30 Å
   Bi: 6 O at 2.05–2.15 Å
   O: 0 to 2 Co at 1.86–2.30 Å, 1 to 2 Bi at 2.05–2.15 Å, 1 to 2 Mg at 1.98–2.25 Å